## Crystal structures (calculated, machine-learned potential, ±3 kJ/mol per atom)

### HgSm2O4
Space group C2/m (No. 12), 28 atoms in the conventional cell
Cell: a = 13.662 Å, b = 3.712 Å, c = 10.121 Å, β = 121.66 °
Sm ×4 at 0.6193 0.0000 0.9585
Sm ×4 at 0.3388 0.5000 0.7001
Hg ×4 at 0.8856 0.0000 0.3379
O ×4 at 0.4640 0.5000 0.2201
O ×4 at 0.5818 0.0000 0.1534
O ×4 at 0.7971 0.0000 0.4426
O ×4 at 0.2682 0.5000 0.8869
Volume 109.2 Å³ per formula unit, formation energy -1943 kJ/mol

### Cd3CuV8O24
Space group P2/m (No. 10), 36 atoms in the conventional cell
Cell: a = 6.842 Å, b = 3.544 Å, c = 17.447 Å, β = 91.27 °
V ×2 at 0.0776 0.0000 0.4011
V ×2 at 0.8121 0.5000 0.1563
V ×2 at 0.5370 0.0000 0.9088
V ×2 at 0.2854 0.5000 0.6463
Cd ×2 at 0.2744 0.5000 0.2445
Cd ×1 at 0.0000 0.0000 0.0000
Cu ×1 at 0.5000 0.0000 0.5000
O ×2 at 0.8016 0.0000 0.3546
O ×2 at 0.5427 0.5000 0.0969
O ×2 at 0.2733 0.0000 0.8464
O ×2 at 0.0095 0.5000 0.5962
O ×2 at 0.2247 0.0000 0.4794
O ×2 at 0.9559 0.5000 0.2341
O ×2 at 0.6805 0.0000 0.9882
O ×2 at 0.4147 0.5000 0.7291
O ×2 at 0.2282 0.0000 0.3282
O ×2 at 0.9668 0.5000 0.0832
O ×2 at 0.6962 0.0000 0.8371
O ×2 at 0.4471 0.5000 0.5765
Volume 422.9 Å³ per formula unit, formation energy -7414 kJ/mol

### MgScWS4
Space group Imm2 (No. 44), 28 atoms in the conventional cell
Cell: a = 6.932 Å, b = 7.491 Å, c = 10.687 Å
Mg ×2 at 0.0000 0.5000 0.8569
Mg ×2 at 0.0000 0.0000 0.1128
Sc ×4 at 0.5000 0.7439 0.0067
W ×4 at 0.6997 0.0000 0.7506
S ×4 at 0.0000 0.7868 0.7456
S ×4 at 0.2664 0.0000 0.9804
S ×4 at 0.5000 0.7398 0.7625
S ×4 at 0.2439 0.5000 0.0192
Volume 138.7 Å³ per formula unit, formation energy -923 kJ/mol

### Na6Ca4Ta20Si21S15O144
Space group P1 (No. 1), 210 atoms in the conventional cell
Cell: a = 8.765 Å, b = 15.174 Å, c = 22.614 Å, α = 89.71 °, β = 89.90 °, γ = 89.97 °
Na: neighbours 6 to 7 O at 2.25–3.00 Å
Ca: neighbours 6 O at 2.14–2.44 Å
Ta: neighbours 6 O at 1.82–2.28 Å
Si: neighbours 4 O at 1.55–1.71 Å
S: neighbours 4 O at 1.43–1.51 Å
O: neighbours 0 to 1 S at 1.43–1.51 Å, 0 to 1 Ca at 2.14–2.44 Å, 0 to 1 Na at 2.25–3.00 Å, 0 to 1 Si at 1.55–1.71 Å, 0 to 1 Ta at 1.82–2.28 Å
Volume 3007.7 Å³ per formula unit, formation energy -53109 kJ/mol